Crystal structures (calculated, ±3 kJ/mol per atom)

WO3
Space group P6_3cm (No. 185), 24 atoms in the conventional cell
Cell: a = 7.375 Å, c = 7.640 Å
W ×6 at 0.0000 0.4663 0.7729; neighbours 6 O at 1.77–2.08 Å
O ×12 at 0.7830 0.2069 0.7491; neighbours 2 W at 1.79–2.06 Å
O ×6 at 0.0000 0.4965 0.0029; neighbours 2 W at 1.77–2.08 Å
Volume 60.0 Å³ per formula unit, formation energy -843 kJ/mol

WO2
Space group P1 (No. 1), 36 atoms in the conventional cell
Cell: a = 5.761 Å, b = 5.766 Å, c = 14.740 Å, α = 83.90 °, β = 83.93 °, γ = 60.74 °
W ×1 at 0.6978 0.6997 0.1734; neighbours 6 O at 2.01–2.15 Å, 3 W at 2.55–2.71 Å
W ×1 at 0.5568 0.9838 0.4900; neighbours 6 O at 2.03–2.17 Å, 3 W at 2.45–2.74 Å
W ×1 at 0.8623 0.8746 0.3395; neighbours 6 O at 1.97–2.10 Å, 2 W at 2.61–2.63 Å
W ×1 at 0.6947 0.2632 0.1619; neighbours 6 O at 1.93–2.18 Å, 2 W at 2.55 Å
W ×1 at 0.9828 0.9798 0.4918; neighbours 6 O at 2.04–2.16 Å, 3 W at 2.45–2.67 Å
W ×1 at 0.2575 0.6997 0.1605; neighbours 6 O at 1.92–2.17 Å, 2 W at 2.55–2.56 Å
W ×1 at 0.1365 0.1684 0.6490; neighbours 6 O at 1.89–2.11 Å, 1 W at 2.59 Å
W ×1 at 0.0111 0.5009 0.5062; neighbours 6 O at 2.02–2.06 Å, 3 W at 2.59–2.74 Å
W ×1 at 0.2612 0.2656 0.8399; neighbours 6 O at 2.01–2.06 Å, 2 W at 2.55 Å
W ×1 at 0.2607 0.8236 0.8389; neighbours 6 O at 2.00–2.07 Å, 2 W at 2.55–2.59 Å
W ×1 at 0.8154 0.2668 0.8392; neighbours 6 O at 2.01–2.06 Å, 2 W at 2.57–2.59 Å
W ×1 at 0.7549 0.7609 0.9888; neighbours 6 O at 1.98–2.13 Å, 1 W at 2.71 Å
O ×1 at 0.3949 0.3979 0.0871; neighbours 2 W at 1.92 Å
O ×1 at 0.4245 0.8791 0.0779; neighbours 3 W at 1.98–2.05 Å
O ×1 at 0.5207 0.5301 0.2600; neighbours 3 W at 2.02–2.03 Å
O ×1 at 0.8731 0.4289 0.0778; neighbours 3 W at 1.99–2.06 Å
O ×1 at 0.7202 0.6589 0.4131; neighbours 3 W at 1.98–2.06 Å
O ×1 at 0.5743 0.0233 0.2475; neighbours 3 W at 2.04–2.09 Å
O ×1 at 0.8890 0.8955 0.0907; neighbours 4 W at 2.13–2.18 Å
O ×1 at 0.0215 0.5800 0.2439; neighbours 3 W at 2.01–2.10 Å
O ×1 at 0.6840 0.2087 0.4067; neighbours 3 W at 2.00–2.04 Å
O ×1 at 0.8246 0.8052 0.5897; neighbours 3 W at 2.02–2.06 Å
O ×1 at 0.1830 0.6659 0.4092; neighbours 3 W at 1.97–2.06 Å
O ×1 at 0.0245 0.0273 0.2370; neighbours 3 W at 2.04–2.07 Å
O ×1 at 0.9773 0.9848 0.7481; neighbours 3 W at 2.01–2.11 Å
O ×1 at 0.8237 0.3060 0.5752; neighbours 3 W at 1.97–2.11 Å
O ×1 at 0.1920 0.1702 0.4329; neighbours 3 W at 2.04–2.07 Å
O ×1 at 0.3044 0.8647 0.5799; neighbours 3 W at 1.89–2.17 Å
O ×1 at 0.0930 0.0997 0.9359; neighbours 3 W at 2.05 Å
O ×1 at 0.9825 0.4342 0.7443; neighbours 3 W at 1.99–2.04 Å
O ×1 at 0.4257 0.9896 0.7468; neighbours 3 W at 2.00–2.10 Å
O ×1 at 0.3512 0.3093 0.5733; neighbours 3 W at 1.98–2.11 Å
O ×1 at 0.0852 0.6121 0.9077; neighbours 3 W at 1.98–2.06 Å
O ×1 at 0.6041 0.0954 0.9092; neighbours 3 W at 1.99–2.06 Å
O ×1 at 0.4573 0.4634 0.7780; neighbours 3 W at 2.06 Å
O ×1 at 0.6108 0.6160 0.9040; neighbours 3 W at 2.02–2.06 Å
Volume 35.3 Å³ per formula unit, formation energy -517 kJ/mol